Average voltages against Na, lowest structures at 0 K (calculated, ±0.12 V)

composition without Na  step               Na per unit of it  voltage against Na metal (V)
VSe2                    VSe2 to NaVSe2     0 to 1             1.89
ZrSe3                   ZrSe3 to Na2ZrSe3  0 to 2             2.08
CuTe                    CuTe to NaCuTe     0 to 1             1.71

---

Bond lengths by coordination number

bond,neighbours,"average length, median (Å)","average length, middle 80% (Å)",crystals,example
V–Se,4,2.35,2.29–2.55,24,CaCu3VSe4
Nb–Se,4,2.41,2.40–2.44,13,Cs2CuNbSe4
Ta–Se,4,2.40,2.40–2.63,11,Tl3TaSe4